Mixtures of solids and their lowest-energy products at 0 K (computed, machine-learned potential)

CrI3 + MnI2: no products of lower energy found

Lu2S3 + W: no products of lower energy found

3 EuCl3 + Ac → AcCl3 + 3 EuCl2
Formation energies (kJ/mol): EuCl3 -928.4; Ac 0.0; AcCl3 -1108.9; EuCl2 -825.5.
ΔE = 1×(-1108.9) + 3×(-825.5) − 3×(-928.4) − 1×(0.0) ≈ -800 ± 20 kJ/mol

CeS2 + K → KCeS2
Formation energies (kJ/mol): CeS2 -612.8; K 0.0; KCeS2 -833.4.
ΔE = 1×(-833.4) − 1×(-612.8) − 1×(0.0) ≈ -221 ± 13 kJ/mol